Coordination of Ir by Se alone, 25 crystal sites (calculated, from a machine-learned potential)

neighbours  share
6           72%
4           16%
5           12%

* * *

Lowest-energy products of mixtures of solids, 0 K

3 IrSe2 + 4 Tm = 3 Ir + 2 Tm2Se3   -1723 ± 50 kJ/mol
SiO2 + Nb2O5: no products of lower energy found
Bi2O3 + Y2O3: no products of lower energy found
CeCl3 + Cu: no products of lower energy found
Tb2S3 + Tc: no products of lower energy found
3 VF5 + 2 In = 2 InF3 + 3 VF3   -1263 ± 40 kJ/mol
Sb2Te3 + 2 Ga = 2 Sb + Ga2Te3   -141 ± 30 kJ/mol
3 CdSe + 2 Nd = 3 Cd + Nd2Se3   -628 ± 30 kJ/mol
FeS + CdS: no products of lower energy found
3 UTe3 + 8 Tl = 4 Tl2Te + U3Te5   -177 ± 70 kJ/mol

* * *

IrSe2 + OsSe2: no products of lower energy found

Tb2O3 + Sn: no products of lower energy found

ZrS2 + OsS2: no products of lower energy found

Li2Te + Tb2Te3: no products of lower energy found

Gd2O3 + Na: no products of lower energy found

UO3 + 2 Lu = U + Lu2O3
Formation energies (eV): UO3 -12.88; Lu 0.00; U 0.00; Lu2O3 -19.87.
ΔE = 1×(0.00) + 1×(-19.87) − 1×(-12.88) − 2×(0.00) = -6.99 ± 0.12 eV

Sc2Te3 + 2 Ce = 2 CeTe + Sc2Te
Formation energies (eV): Sc2Te3 -7.156; Ce 0.000; CeTe -3.423; Sc2Te -2.758.
ΔE = 2×(-3.423) + 1×(-2.758) − 1×(-7.156) − 2×(0.000) ≈ -2.45 ± 0.3 eV

2 TaBr5 + 5 Be = 2 Ta + 5 BeBr2
Formation energies (eV): TaBr5 -6.012; Be 0.000; Ta 0.000; BeBr2 -3.672.
ΔE = 2×(0.000) + 5×(-3.672) − 2×(-6.012) − 5×(0.000) ≈ -6.34 ± 0.3 eV

CdBr2 + KBr: no products of lower energy found

Y2S3 + Ho = HoS + 2 YS
Formation energies (eV): Y2S3 -12.183; Ho 0.000; HoS -4.545; YS -4.572.
ΔE = 1×(-4.545) + 2×(-4.572) − 1×(-12.183) − 1×(0.000) ≈ -1.51 ± 0.2 eV

* * *

IrSe2 + ZnSe: no products of lower energy found
ZrTe2 + 2 Ba = Zr + 2 BaTe   -5.33 ± 0.19 eV

* * *

IrSe2 + Hf -> Ir + HfSe2
Formation energies (kcal/mol): IrSe2 -27; Hf 0; Ir 0; HfSe2 -106.
ΔE = 1×(0) + 1×(-106) − 1×(-27) − 1×(0) = -79 ± 4 kcal/mol

Dy2S3 + Rh: no products of lower energy found

Al2S3 + PdS2: no products of lower energy found

GaI3 + Ac -> Ga + AcI3
Formation energies (kcal/mol): GaI3 -54; Ac 0; Ga 0; AcI3 -153.
ΔE = 1×(0) + 1×(-153) − 1×(-54) − 1×(0) = -99 ± 2 kcal/mol

ErI3 + YI3: no products of lower energy found

DyI3 + IrI3: no products of lower energy found

Ag2O + Y2O3 -> 2 AgYO2
Formation energies (kcal/mol): Ag2O -8.3; Y2O3 -459.8; AgYO2 -235.4.
ΔE = 2×(-235.4) − 1×(-8.3) − 1×(-459.8) ≈ -3 ± 3 kcal/mol

La2Se3 + Zn: no products of lower energy found

* * *

IrSe2 + 2 Rb2Se → Ir + 4 RbSe   -0.31 ± 0.3 eV
3 SiCl4 + 4 Er → 3 Si + 4 ErCl3   -18.00 ± 0.4 eV
PtF4 + 2 Sr → Pt + 2 SrF2   -19.27 ± 0.14 eV
3 CuCl2 + 2 In → Cu + 2 CuCl + 2 InCl2   -3.30 ± 0.2 eV
3 PtSe2 + 4 Ho → 3 Pt + 2 Ho2Se3   -17.98 ± 0.5 eV
SbF3 + BeF2: no products of lower energy found

* * *

GIrSi (P2_13), G = La, Ce, Pr and Nd (±0.05 eV/atom)

compound  a (Å)  volume per formula unit (Å³)  G–Ir distance (Å)  formation energy (eV/atom)
LaIrSi    6.370  64.6                          3.13               -0.933
CeIrSi    6.298  62.5                          3.06               -0.966
PrIrSi    6.300  62.5                          3.07               -0.939
NdIrSi    6.279  61.9                          3.06               -0.936

* * *

Ir2Si polymorphs (±0.5 kcal/mol)

a) P6_3/mmc, 40.3 Å³ per formula unit, energy above the lowest 11.6 kcal/mol; a = 4.147 Å, c = 5.417 Å
   Si (0.667, 0.333, 0.750): 11 Ir at 2.39–2.75 Å
   Ir (0.667, 0.333, 0.250): 5 Si at 2.39–2.71 Å, 6 Ir at 2.75 Å
   Ir (0.000, 0.000, 0.500): 8 Ir at 2.71–2.75 Å, 6 Si at 2.75 Å

b) Pnma, 39.9 Å³ per formula unit, energy above the lowest 0.0 kcal/mol; a = 5.271 Å, b = 3.977 Å, c = 7.613 Å
   Si (0.294, 0.750, 0.899): 10 Ir at 2.40–2.88 Å
   Ir (0.840, 0.750, 0.926): 5 Si at 2.40–2.88 Å, 8 Ir at 2.77–2.93 Å
   Ir (0.976, 0.750, 0.299): 5 Si at 2.45–2.87 Å, 8 Ir at 2.74–2.93 Å

* * *

X5Ir4Si10 (P4/mbm), X = Dy, Ho, Er, Tm and Lu (±0.05 eV per atom)

compound	a (Å)	c (Å)	X–Si distance (Å)	energy of formation (eV per formula unit)
Dy5Ir4Si10	12.530	4.235	2.86	-17.31
Ho5Ir4Si10	12.508	4.221	2.85	-17.40
Er5Ir4Si10	12.488	4.207	2.84	-17.38
Tm5Ir4Si10	12.469	4.196	2.84	-17.18
Lu5Ir4Si10	12.425	4.172	2.82	-16.86

* * *

TIr2Si2 (I4/mmm), T = La, Ce, Nd, Sm, Eu, Gd, Tb, Dy, Ho and Er

- LaIr2Si2: a 4.100 Å, c 10.294 Å, volume per formula unit 86.5 Å³, T–Si distance 3.18 Å, formation energy -5.15 eV per formula unit
- CeIr2Si2: a 4.082 Å, c 10.119 Å, volume per formula unit 84.3 Å³, T–Si distance 3.15 Å, formation energy -5.41 eV per formula unit
- NdIr2Si2: a 4.072 Å, c 10.072 Å, volume per formula unit 83.5 Å³, T–Si distance 3.14 Å, formation energy -5.36 eV per formula unit
- SmIr2Si2: a 4.062 Å, c 9.989 Å, volume per formula unit 82.4 Å³, T–Si distance 3.12 Å, formation energy -5.39 eV per formula unit
- EuIr2Si2: a 4.085 Å, c 10.127 Å, volume per formula unit 84.5 Å³, T–Si distance 3.16 Å, formation energy -4.53 eV per formula unit
- GdIr2Si2: a 4.055 Å, c 9.933 Å, volume per formula unit 81.7 Å³, T–Si distance 3.11 Å, formation energy -5.36 eV per formula unit
- TbIr2Si2: a 4.047 Å, c 9.897 Å, volume per formula unit 81.0 Å³, T–Si distance 3.11 Å, formation energy -5.41 eV per formula unit
- DyIr2Si2: a 4.045 Å, c 9.865 Å, volume per formula unit 80.7 Å³, T–Si distance 3.10 Å, formation energy -5.42 eV per formula unit
- HoIr2Si2: a 4.041 Å, c 9.844 Å, volume per formula unit 80.4 Å³, T–Si distance 3.10 Å, formation energy -5.39 eV per formula unit
- ErIr2Si2: a 4.037 Å, c 9.825 Å, volume per formula unit 80.1 Å³, T–Si distance 3.09 Å, formation energy -5.37 eV per formula unit